## Relaxed crystal structure (computed, ±0.7 kcal/mol per atom)

### RbO3
Space group P2_1/c (No. 14), 16 atoms in the conventional cell
Cell: a = 6.364 Å, b = 5.923 Å, c = 8.717 Å, β = 122.61 °
Rb ×4 at 0.2733 0.7447 0.9149; neighbours 15 O at 2.90–3.71 Å
O ×4 at 0.4022 0.4373 0.7089; neighbours 1 O at 1.34 Å, 4 Rb at 2.92–3.02 Å
O ×4 at 0.2156 0.2089 0.1097; neighbours 2 O at 1.34 Å, 6 Rb at 3.01–3.71 Å
O ×4 at 0.1795 0.2526 0.9450; neighbours 1 O at 1.35 Å, 5 Rb at 2.90–3.69 Å
Volume 69.2 Å³ per formula unit, formation energy -63 kcal/mol